## Crystal structures of Mg6CeGa (calculated, machine-learned potential, ±5 kJ/mol)

A) Pm, 189.1 Å³ per formula unit, energy above the lowest 0.0 kJ/mol
   Ce: 2 Ga at 3.03–3.24 Å, 12 Mg at 3.29–4.06 Å, 2 Ce at 4.93 Å
   Mg: 1 Ga at 2.99 Å, 6 Mg at 3.08–3.21 Å, 2 Ce at 3.29 Å
   Mg: 8 Mg at 3.02–3.21 Å, 1 Ga at 3.26 Å, 2 Ce at 3.64–4.06 Å
   Mg: 2 Ga at 2.83 Å, 7 Mg at 3.12–3.28 Å, 2 Ce at 3.30 Å
   Mg: 7 Mg at 3.08–3.27 Å, 2 Ce at 3.33 Å
   Mg: 9 Mg at 3.02–3.28 Å, 2 Ce at 3.30 Å
   Mg: 7 Mg at 3.12–3.27 Å, 2 Ga at 3.22 Å, 2 Ce at 3.45 Å
   Ga: 6 Mg at 2.83–3.26 Å, 2 Ce at 3.03–3.24 Å

B) Pm, 188.8 Å³ per formula unit, energy above the lowest 5.9 kJ/mol
   Ce: 2 Ga at 3.12 Å, 12 Mg at 3.17–4.21 Å, 2 Ce at 4.82 Å
   Mg: 2 Ga at 2.89 Å, 8 Mg at 3.05–3.34 Å, 2 Ce at 3.41–4.21 Å
   Mg: 7 Mg at 2.99–3.35 Å, 2 Ce at 3.20–3.32 Å
   Mg: 9 Mg at 2.93–3.28 Å, 2 Ce at 3.17–3.33 Å
   Mg: 8 Mg at 3.05–3.27 Å, 1 Ga at 3.16 Å, 2 Ce at 3.40 Å
   Mg: 7 Mg at 2.93–3.52 Å, 2 Ga at 3.26–3.28 Å, 2 Ce at 3.29 Å
   Mg: 9 Mg at 3.19–3.52 Å, 2 Ga at 3.22 Å, 2 Ce at 3.49 Å
   Ga: 7 Mg at 2.89–3.28 Å, 2 Ce at 3.12 Å


## Relaxed crystal structures (±1.2 kcal/mol per atom)

### Ce5Ga3
Space group I4/mcm (No. 140), 32 atoms in the conventional cell
Cell: a = 12.048 Å, c = 5.834 Å
Ce ×4 at 0.5000 0.0000 0.7500; neighbours 10 Ce at 2.92–3.82 Å, 4 Ga at 3.08 Å
Ce ×16 at 0.5877 0.7205 0.5000; neighbours 6 Ga at 3.14–3.37 Å, 11 Ce at 3.27–4.93 Å
Ga ×4 at 0.0000 0.0000 0.2500; neighbours 2 Ga at 2.92 Å, 8 Ce at 3.21 Å
Ga ×8 at 0.6591 0.1591 0.5000; neighbours 10 Ce at 3.08–3.37 Å
Volume 211.7 Å³ per formula unit, formation energy -94 kcal/mol

---

### Na3W4O6
Space group Cm (No. 8), 26 atoms in the conventional cell
Cell: a = 8.239 Å, b = 7.722 Å, c = 6.611 Å, β = 122.85 °
Na ×2 at 0.0242 0.0000 0.6397; neighbours 5 O at 2.34–2.54 Å
Na ×2 at 0.5353 0.0000 0.5841; neighbours 6 O at 2.19–2.90 Å
Na ×2 at 0.4607 0.0000 0.8936; neighbours 6 O at 2.20–2.80 Å
W ×4 at 0.3152 0.7483 0.0750; neighbours 3 O at 1.93–2.02 Å, 2 W at 2.47–2.89 Å
W ×4 at 0.6651 0.2518 0.3820; neighbours 3 O at 1.93–2.03 Å, 2 W at 2.47–2.89 Å
O ×2 at 0.7892 0.0000 0.0477; neighbours 2 W at 1.93 Å, 2 Na at 2.32–2.61 Å
O ×2 at 0.6871 0.0000 0.3968; neighbours 2 W at 1.95 Å, 3 Na at 2.19–2.80 Å
O ×2 at 0.2929 0.0000 0.0630; neighbours 2 W at 1.95 Å, 3 Na at 2.20–2.90 Å
O ×4 at 0.7297 0.2554 0.7258; neighbours 2 W at 2.02–2.03 Å, 3 Na at 2.39–2.48 Å
O ×2 at 0.1928 0.0000 0.4117; neighbours 2 W at 1.93 Å, 3 Na at 2.40–2.72 Å
Volume 176.7 Å³ per formula unit, formation energy -364 kcal/mol

---

### Sr2MgLa2RuO8
Space group C2/m (No. 12), 56 atoms in the conventional cell
Cell: a = 13.200 Å, b = 3.862 Å, c = 15.521 Å, β = 107.30 °
Sr ×4 at 0.6461 0.0000 0.5362; neighbours 9 O at 2.40–2.83 Å
Sr ×4 at 0.6443 0.0000 0.2820; neighbours 9 O at 2.44–2.82 Å
La ×4 at 0.6359 0.0000 0.0348; neighbours 9 O at 2.36–2.83 Å
La ×4 at 0.1387 0.5000 0.7917; neighbours 9 O at 2.33–2.75 Å
Mg ×4 at 0.4946 0.5000 0.8740; neighbours 6 O at 1.93–2.29 Å
Ru ×4 at 0.9985 0.0000 0.6244; neighbours 6 O at 1.92–2.06 Å
O ×2 at 0.5000 0.5000 0.5000; neighbours 2 Ru at 1.94 Å, 4 Sr at 2.67 Å
O ×4 at 0.5005 0.5000 0.2518; neighbours 1 Ru at 1.92 Å, 1 Mg at 1.97 Å, 2 La at 2.61 Å, 2 Sr at 2.65 Å
O ×2 at 0.5000 0.5000 0.0000; neighbours 2 Mg at 1.94 Å, 4 La at 2.58 Å
O ×4 at 0.8368 0.0000 0.5831; neighbours 1 Ru at 2.04 Å, 5 Sr at 2.40–2.80 Å
O ×4 at 0.8382 0.0000 0.3269; neighbours 1 Ru at 2.06 Å, 3 Sr at 2.44–2.83 Å, 2 La at 2.75 Å
O ×4 at 0.3234 0.5000 0.0839; neighbours 1 Mg at 2.29 Å, 5 La at 2.36–2.83 Å
O ×4 at 0.3234 0.5000 0.8393; neighbours 1 Mg at 2.16 Å, 3 La at 2.33–2.69 Å, 2 Sr at 2.82 Å
O ×4 at 0.0013 0.5000 0.6264; neighbours 2 Ru at 1.93 Å, 1 La at 2.67 Å, 3 Sr at 2.68–2.71 Å
O ×4 at 0.4964 0.0000 0.1244; neighbours 2 Mg at 1.93 Å, 3 La at 2.50–2.62 Å, 1 Sr at 2.64 Å
Volume 188.9 Å³ per formula unit, formation energy -948 kcal/mol

---

### Ba2MgFeMoO6
Space group P1 (No. 1), 11 atoms in the conventional cell
Cell: a = 6.008 Å, b = 6.037 Å, c = 6.218 Å, α = 66.54 °, β = 78.09 °, γ = 61.01 °
Ba ×1 at 0.8551 0.7950 0.6250; neighbours 9 O at 2.65–3.59 Å
Ba ×1 at 0.1760 0.2413 0.3189; neighbours 8 O at 2.67–3.46 Å
Mg ×1 at 0.5084 0.6263 0.1452; neighbours 4 O at 1.94–2.18 Å
Fe ×1 at 0.8586 0.0045 0.0638; neighbours 4 O at 1.90–1.96 Å, 1 Mo at 2.70 Å
Mo ×1 at 0.5159 0.4154 0.7360; neighbours 3 O at 1.76–1.90 Å, 1 Fe at 2.70 Å
O ×1 at 0.1640 0.8519 0.2263; neighbours 1 Fe at 1.90 Å, 1 Mg at 1.94 Å, 3 Ba at 2.67–3.46 Å
O ×1 at 0.8707 0.1869 0.7250; neighbours 1 Mo at 1.90 Å, 1 Fe at 1.96 Å, 3 Ba at 2.72–3.43 Å
O ×1 at 0.2976 0.3409 0.6623; neighbours 1 Mo at 1.76 Å, 3 Ba at 2.71–3.42 Å
O ×1 at 0.4352 0.7235 0.7808; neighbours 1 Mo at 1.80 Å, 1 Mg at 2.18 Å, 3 Ba at 2.68–3.59 Å
O ×1 at 0.7973 0.7132 0.0932; neighbours 1 Fe at 1.90 Å, 1 Mg at 1.98 Å, 2 Ba at 2.67–2.73 Å
O ×1 at 0.6461 0.2261 0.2486; neighbours 1 Fe at 1.92 Å, 1 Mg at 2.00 Å, 3 Ba at 2.65–3.35 Å
Volume 180.9 Å³ per formula unit, formation energy -576 kcal/mol


## Crystal structures of Mg14CeGa (±7 meV/atom)

a) P-6m2, 373.4 Å³ per formula unit, energy above the lowest 30 meV/atom
   Ce: 12 Mg at 3.25 Å
   Mg: 10 to 12 Mg at 3.08–3.41 Å, 0 to 2 Ce at 3.25 Å, 0 to 2 Ga at 3.07–3.24 Å
   Ga: 12 Mg at 3.07–3.24 Å

b) Amm2, 371.1 Å³ per formula unit, energy above the lowest 0 meV/atom
   Ce: 2 Ga at 3.16 Å, 14 Mg at 3.20–4.25 Å
   Mg: 8 to 12 Mg at 3.06–3.36 Å, 0 to 1 Ga at 2.96–3.16 Å, 0 to 2 Ce at 3.20–4.25 Å
   Ga: 8 Mg at 2.96–3.16 Å, 2 Ce at 3.16 Å


## Crystal structures of Li3CeGa8 (±1.9 kcal/mol)

a) P6/mmm, 222.4 Å³ per formula unit, relative energy 25.6 kcal/mol; a = 8.825 Å, c = 3.298 Å
   Li (0.500, 0.000, 0.000): 12 Ga at 3.00–3.03 Å
   Ce (0.000, 0.000, 0.000): 12 Ga at 3.11 Å, 2 Ce at 3.30 Å
   Ga (0.333, 0.667, 0.500): 3 Ga at 2.46 Å, 6 Li at 3.03 Å
   Ga (0.172, 0.344, 0.500): 3 Ga at 2.46–2.63 Å, 4 Li at 3.00 Å, 2 Ce at 3.11 Å

b) P-6m2, 216.5 Å³ per formula unit, relative energy 0.0 kcal/mol; a = 4.307 Å, c = 13.478 Å
   Li (0.333, 0.667, 0.732): 12 Ga at 2.77–3.11 Å, 1 Li at 3.13 Å, 1 Ce at 3.61 Å
   Li (0.333, 0.667, 0.500): 6 Ga at 2.83 Å, 2 Li at 3.13 Å
   Ce (0.333, 0.667, 0.000): 12 Ga at 3.04–3.28 Å, 2 Li at 3.61 Å, 6 Ce at 4.31 Å
   Ga (0.667, 0.333, 0.871): 3 Ga at 2.52 Å, 3 Ce at 3.04 Å, 3 Li at 3.11 Å
   Ga (0.667, 0.333, 0.601): 4 Ga at 2.55–2.71 Å, 6 Li at 2.83–3.05 Å
   Ga (0.000, 0.000, 0.842): 4 Ga at 2.52–2.70 Å, 3 Li at 2.89 Å, 3 Ce at 3.28 Å
   Ga (0.000, 0.000, 0.641): 4 Ga at 2.55–2.70 Å, 3 Li at 2.77 Å


## Relaxed crystal structures (±1.2 kcal/mol per atom)

### CeCo9Ga4
Space group I4/mcm (No. 140), 56 atoms in the conventional cell
Cell: a = 7.956 Å, c = 11.733 Å
Ce ×4 at 0.0000 0.0000 0.2500; neighbours 8 Ga at 3.26 Å, 16 Co at 3.32–3.37 Å
Ga ×16 at 0.6804 0.1804 0.1263; neighbours 9 Co at 2.39–2.61 Å, 1 Ga at 2.96 Å, 2 Ce at 3.26 Å
Co ×16 at 0.0618 0.1991 0.5000; neighbours 7 Co at 2.35–3.32 Å, 4 Ga at 2.53–2.61 Å, 2 Ce at 3.37 Å
Co ×4 at 0.0000 0.5000 0.5000; neighbours 8 Co at 2.42–2.44 Å, 4 Ga at 2.51 Å
Co ×16 at 0.1131 0.6131 0.1752; neighbours 4 Ga at 2.39–2.46 Å, 6 Co at 2.42–2.57 Å, 2 Ce at 3.32 Å
Volume 185.7 Å³ per formula unit, formation energy -90 kcal/mol
Same arrangement of atoms: EuCu9Sn4, CaCu9Sn4, NdCu9Sn4, NdCo9Ga4

### Ce2Co15Ga2
Space group R-3m (No. 166), 57 atoms in the conventional cell
Cell: a = 8.370 Å, c = 12.277 Å
Ce ×6 at 0.6667 0.3333 0.9809; neighbours 18 Co at 2.91–3.32 Å, 1 Ga at 3.03 Å, 4 Ce at 3.62–4.86 Å
Ga ×6 at 0.6667 0.3333 0.2279; neighbours 12 Co at 2.53–2.74 Å, 1 Ga at 2.59 Å, 1 Ce at 3.03 Å
Co ×9 at 0.1667 0.3333 0.8333; neighbours 8 Co at 2.40–2.42 Å, 2 Ga at 2.53 Å, 2 Ce at 3.32 Å
Co ×18 at 0.6222 0.6667 0.6667; neighbours 8 Co at 2.40–2.57 Å, 2 Ga at 2.74 Å, 2 Ce at 3.00 Å
Co ×18 at 0.4999 0.9999 0.8493; neighbours 8 Co at 2.42–2.57 Å, 1 Ga at 2.59 Å, 3 Ce at 2.91–3.19 Å
Volume 248.3 Å³ per formula unit, formation energy -58 kcal/mol
Same arrangement of atoms: Pr2Co15Ga2, Pr2Co15Al2, Nd2Co15Ga2, Ce2Co15Al2

### CeCo3Ga2
Space group P-62m (No. 189), 18 atoms in the conventional cell
Cell: a = 8.696 Å, c = 4.132 Å
Ce ×2 at 0.6667 0.3333 0.0000; neighbours 9 Co at 3.05–3.14 Å, 9 Ga at 3.20–3.25 Å, 5 Ce at 4.13–5.02 Å
Ce ×1 at 0.0000 0.0000 0.5000; neighbours 12 Co at 2.66–3.34 Å, 6 Ga at 3.14 Å, 2 Ce at 4.13 Å
Ga ×3 at 0.4950 0.4950 0.5000; neighbours 6 Co at 2.41–2.66 Å, 2 Ga at 2.89 Å, 4 Ce at 3.25 Å
Ga ×3 at 0.7279 0.7279 0.0000; neighbours 6 Co at 2.45–2.51 Å, 2 Ga at 2.89 Å, 4 Ce at 3.14–3.20 Å
Co ×6 at 0.8241 0.1771 0.5000; neighbours 4 Ga at 2.41–2.47 Å, 4 Co at 2.48–2.67 Å, 3 Ce at 2.66–3.14 Å
Co ×3 at 0.3018 0.3018 0.0000; neighbours 4 Co at 2.48 Å, 4 Ga at 2.51–2.66 Å, 4 Ce at 3.05–3.34 Å
Volume 90.2 Å³ per formula unit, formation energy -60 kcal/mol

### Ce8CoGa3
Space group P6_3mc (No. 186), 24 atoms in the conventional cell
Cell: a = 10.382 Å, c = 6.641 Å
Ce ×6 at 0.3440 0.1720 0.4846; neighbours 1 Co at 2.92 Å, 4 Ga at 3.04–3.40 Å, 13 Ce at 3.21–5.03 Å
Ce ×2 at 0.6667 0.3333 0.8488; neighbours 2 Co at 2.71–3.93 Å, 3 Ga at 3.13 Å, 12 Ce at 3.45–4.81 Å
Ce ×6 at 0.9344 0.4672 0.2217; neighbours 2 Co at 2.81–4.04 Å, 11 Ce at 3.21–4.81 Å, 4 Ga at 3.22–3.73 Å
Ce ×2 at 0.0000 0.0000 0.2081; neighbours 8 Ce at 3.32–3.60 Å, 6 Ga at 3.36–3.45 Å
Ga ×6 at 0.3307 0.1653 0.9729; neighbours 11 Ce at 3.04–3.73 Å
Co ×2 at 0.6667 0.3333 0.4408; neighbours 11 Ce at 2.71–4.04 Å
Volume 310.0 Å³ per formula unit, formation energy -106 kcal/mol
Same arrangement of atoms: Ho8CoGa3, Pr8CoGa3, Nd8CoGa3


Mg14CeGa
Space group P-6m2 (No. 187), 16 atoms in the conventional cell
Cell: a = 6.489 Å, c = 10.239 Å
Ce ×1 at 0.0000 0.0000 0.0000
Mg ×3 at 0.0174 0.5087 0.0000
Mg ×3 at 0.9923 0.4961 0.5000
Mg ×6 at 0.1653 0.8347 0.2610
Mg ×2 at 0.6667 0.3333 0.2374
Ga ×1 at 0.0000 0.0000 0.5000
Volume 373.4 Å³ per formula unit, formation energy -1 kcal/mol
Same arrangement of atoms: KNaMg14, Mg14CoZn, Mg14HfNb, RbMg14V

---

Ce2Co17
Space group P6_3/mmc (No. 194), 38 atoms in the conventional cell
Cell: a = 8.320 Å, c = 8.085 Å
Ce ×2 at 0.3333 0.6667 0.7500
Ce ×2 at 0.0000 0.0000 0.2500
Co ×12 at 0.3334 0.1667 0.0204
Co ×4 at 0.6667 0.3333 0.6057
Co ×6 at 0.0000 0.5000 0.5000
Co ×12 at 0.9514 0.6225 0.7500
Volume 242.4 Å³ per formula unit, formation energy -38 kcal/mol
Same arrangement of atoms: Th2Ni17, Dy2Co17, Dy2Ni17, Be17Hf2

---

MoWTe2S2
Space group P3m1 (No. 156), 12 atoms in the conventional cell
Cell: a = 3.320 Å, c = 35.546 Å
Te ×1 at 0.6667 0.3333 0.3448
Te ×1 at 0.0000 0.0000 0.0369
Te ×1 at 0.0000 0.0000 0.1425
Te ×1 at 0.6667 0.3333 0.2387
Mo ×1 at 0.6667 0.3333 0.0896
Mo ×1 at 0.6667 0.3333 0.4762
W ×1 at 0.0000 0.0000 0.2918
W ×1 at 0.0000 0.0000 0.6453
S ×1 at 0.6667 0.3333 0.6879
S ×1 at 0.0000 0.0000 0.4337
S ×1 at 0.0000 0.0000 0.5187
S ×1 at 0.6667 0.3333 0.6027
Volume 169.7 Å³ per formula unit, formation energy -66 kcal/mol
Same arrangement of atoms: MoWTe2Se2

---

Mn4Te3N2
Space group Pnma (No. 62), 36 atoms in the conventional cell
Cell: a = 6.450 Å, b = 10.673 Å, c = 10.053 Å
Mn ×4 at 0.5123 0.7500 0.8570
Mn ×4 at 0.7919 0.7500 0.4012
Mn ×8 at 0.6817 0.9679 0.0687
Te ×4 at 0.8709 0.7500 0.1375
Te ×8 at 0.5586 0.0621 0.3280
N ×8 at 0.5553 0.1209 0.0072
Volume 173.0 Å³ per formula unit, formation energy -50 kcal/mol